# Crystal structure (calculated, from a machine-learned potential, ±0.03 eV/atom)

### CoP2O7
Space group P-1 (No. 2), 20 atoms in the conventional cell
Cell: a = 4.967 Å, b = 6.519 Å, c = 8.040 Å, α = 72.47 °, β = 81.48 °, γ = 86.83 °
Co ×2 at 0.7656 0.7658 0.2994; neighbours 5 O at 1.87–1.97 Å
P ×2 at 0.2862 0.4612 0.2863; neighbours 4 O at 1.50–1.61 Å
P ×2 at 0.2602 0.0680 0.1992; neighbours 4 O at 1.48–1.64 Å
O ×2 at 0.5751 0.0718 0.6699; neighbours 1 P at 1.48 Å, 1 Co at 1.97 Å
O ×2 at 0.9592 0.0400 0.2265; neighbours 1 P at 1.49 Å, 1 Co at 1.96 Å
O ×2 at 0.0965 0.6392 0.2072; neighbours 1 P at 1.50 Å, 1 Co at 1.95 Å
O ×2 at 0.1713 0.3145 0.4644; neighbours 1 P at 1.51 Å, 1 Co at 1.88 Å
O ×2 at 0.3274 0.3121 0.1569; neighbours 2 P at 1.57–1.61 Å
O ×2 at 0.3556 0.0300 0.0065; neighbours 1 O at 1.46 Å, 1 P at 1.64 Å
O ×2 at 0.5707 0.5385 0.2810; neighbours 1 P at 1.52 Å, 1 Co at 1.87 Å
Volume 122.7 Å³ per formula unit, formation energy −1.903 eV/atom